# Crystal structures (calculated, ±5 kJ/mol per atom)

LiAu2Al
Space group Fm-3m (No. 225), 16 atoms in the conventional cell
Cell: a = 6.186 Å
Li ×4 at 0.5000 0.5000 0.5000
Al ×4 at 0.0000 0.0000 0.0000
Au ×8 at 0.2500 0.7500 0.2500
Volume 59.2 Å³ per formula unit, formation energy -190 kJ/mol
Same arrangement of atoms: Dy2IrPd, Zr2FeOs, LiSc2Pd, Tb2IrAg

---

MgAu2Al
Space group Cm (No. 8), 8 atoms in the conventional cell
Cell: a = 9.222 Å, b = 3.308 Å, c = 4.482 Å, β = 104.71 °
Mg ×2 at 0.0043 0.0000 0.0438
Al ×2 at 0.2423 0.0000 0.6960
Au ×2 at 0.2460 0.5000 0.2080
Au ×2 at 0.0072 0.5000 0.5522
Volume 66.1 Å³ per formula unit, formation energy -157 kJ/mol

---

Mg16AuAl12
Space group R3m (No. 160), 87 atoms in the conventional cell
Cell: a = 14.612 Å, c = 9.200 Å
Mg ×9 at 0.1344 0.8656 0.5493
Mg ×9 at 0.2168 0.7832 0.7812
Mg ×9 at 0.9078 0.0922 0.5125
Mg ×3 at 0.0000 0.0000 0.0035
Mg ×18 at 0.9574 0.3169 0.6362
Al ×9 at 0.7945 0.2055 0.3914
Al ×9 at 0.0632 0.9368 0.2891
Al ×18 at 0.3332 0.8511 0.4836
Au ×3 at 0.0000 0.0000 0.7082
Volume 567.0 Å³ per formula unit, formation energy -125 kJ/mol
Same arrangement of atoms: Mg16CuAl12